## Relaxed crystal structures (calculated, machine-learned potential, ±3 kJ/mol per atom)

LiCo3MnO8
Space group C2/m (No. 12), 26 atoms in the conventional cell
Cell: a = 9.691 Å, b = 5.584 Å, c = 5.842 Å, β = 125.14 °
Li ×2 at 0.0000 0.0000 0.0000; neighbours 6 O at 2.10–2.15 Å
Mn ×2 at 0.5000 0.5000 0.5000; neighbours 6 O at 1.89 Å
Co ×2 at 0.5000 0.0000 0.5000; neighbours 6 O at 1.89 Å
Co ×4 at 0.7500 0.2500 0.5000; neighbours 6 O at 1.87 Å
O ×4 at 0.7381 0.5000 0.7003; neighbours 2 Co at 1.87 Å, 1 Mn at 1.89 Å
O ×4 at 0.7378 0.0000 0.7016; neighbours 3 Co at 1.87–1.89 Å, 1 Li at 2.10 Å
O ×8 at 0.9857 0.2481 0.7049; neighbours 2 Co at 1.87–1.90 Å, 1 Mn at 1.89 Å, 1 Li at 2.15 Å
Volume 129.3 Å³ per formula unit, formation energy -1732 kJ/mol

Li9Co5Mn2O16
Space group Pm (No. 6), 32 atoms in the conventional cell
Cell: a = 4.955 Å, b = 2.810 Å, c = 18.536 Å, β = 94.16 °
Li ×1 at 0.5031 0.5000 0.0033; neighbours 6 O at 1.93–2.19 Å
Li ×1 at 0.6165 0.0000 0.8768; neighbours 6 O at 2.00–2.16 Å
Li ×1 at 0.7504 0.5000 0.7535; neighbours 6 O at 2.04–2.15 Å
Li ×1 at 0.8823 0.0000 0.6285; neighbours 6 O at 2.04–2.11 Å
Li ×1 at 0.0025 0.5000 0.4986; neighbours 6 O at 2.02–2.11 Å
Li ×1 at 0.3776 0.0000 0.1291; neighbours 6 O at 2.08–2.21 Å
Li ×1 at 0.2452 0.5000 0.2451; neighbours 6 O at 1.94–2.21 Å
Li ×1 at 0.1225 0.0000 0.3672; neighbours 6 O at 1.99–2.19 Å
Li ×1 at 0.8682 0.5000 0.1264; neighbours 6 O at 1.99–2.08 Å
Mn ×1 at 0.9907 0.0000 0.0024; neighbours 6 O at 1.76–2.03 Å, 2 Mn at 2.81 Å
Mn ×1 at 0.5035 0.0000 0.5003; neighbours 6 O at 1.90–1.95 Å, 2 Mn at 2.81 Å
Co ×1 at 0.1231 0.5000 0.8732; neighbours 6 O at 1.90–1.93 Å
Co ×1 at 0.2505 0.0000 0.7494; neighbours 6 O at 1.91–1.92 Å
Co ×1 at 0.3793 0.5000 0.6258; neighbours 6 O at 1.90–1.94 Å
Co ×1 at 0.6261 0.5000 0.3753; neighbours 6 O at 1.88–1.96 Å
Co ×1 at 0.7533 0.0000 0.2484; neighbours 6 O at 1.80–1.99 Å
O ×1 at 0.1687 0.5000 0.0541; neighbours 2 Mn at 1.88 Å, 4 Li at 1.96–2.18 Å
O ×1 at 0.2809 0.0000 0.9308; neighbours 2 Co at 1.90 Å, 3 Li at 2.00–2.19 Å, 1 Mn at 2.03 Å
O ×1 at 0.4069 0.5000 0.8080; neighbours 3 Co at 1.91 Å, 3 Li at 2.04–2.12 Å
O ×1 at 0.5357 0.0000 0.6842; neighbours 3 Co at 1.90–1.92 Å, 3 Li at 2.07–2.13 Å
O ×1 at 0.6705 0.5000 0.5610; neighbours 1 Co at 1.94 Å, 2 Mn at 1.95 Å, 3 Li at 2.08–2.11 Å
O ×1 at 0.0403 0.0000 0.1939; neighbours 1 Co at 1.80 Å, 5 Li at 1.94–2.13 Å
O ×1 at 0.9055 0.5000 0.3122; neighbours 3 Co at 1.88–1.95 Å, 3 Li at 2.00–2.16 Å
O ×1 at 0.7885 0.0000 0.4375; neighbours 1 Mn at 1.90 Å, 2 Co at 1.95 Å, 3 Li at 2.05–2.18 Å
O ×1 at 0.8395 0.5000 0.9374; neighbours 1 Co at 1.91 Å, 2 Mn at 1.96 Å, 3 Li at 2.07–2.14 Å
O ×1 at 0.9648 0.0000 0.8129; neighbours 3 Co at 1.91–1.93 Å, 3 Li at 2.04–2.16 Å
O ×1 at 0.0951 0.5000 0.6890; neighbours 3 Co at 1.90–1.92 Å, 3 Li at 2.04–2.15 Å
O ×1 at 0.2188 0.0000 0.5654; neighbours 1 Mn at 1.92 Å, 2 Co at 1.93 Å, 3 Li at 2.11 Å
O ×1 at 0.3350 0.5000 0.4417; neighbours 2 Mn at 1.93 Å, 1 Co at 1.96 Å, 3 Li at 2.02–2.19 Å
O ×1 at 0.7059 0.0000 0.0542; neighbours 1 Mn at 1.76 Å, 5 Li at 1.93–2.21 Å
O ×1 at 0.5794 0.5000 0.1955; neighbours 2 Co at 1.89 Å, 4 Li at 1.95–2.08 Å
O ×1 at 0.4694 0.0000 0.3190; neighbours 3 Co at 1.88–1.99 Å, 3 Li at 1.99–2.21 Å
Volume 257.4 Å³ per formula unit, formation energy -5774 kJ/mol

Li7CoMn4O12
Space group P1 (No. 1), 24 atoms in the conventional cell
Cell: a = 5.052 Å, b = 5.819 Å, c = 7.534 Å, α = 78.43 °, β = 76.87 °, γ = 71.85 °
Li ×1 at 0.4959 0.8415 0.1735; neighbours 6 O at 2.03–2.16 Å
Li ×1 at 0.5095 0.3274 0.1768; neighbours 6 O at 1.95–2.33 Å
Li ×1 at 0.5044 0.4911 0.4928; neighbours 6 O at 2.00–2.26 Å
Li ×1 at 0.5048 0.0151 0.4936; neighbours 6 O at 2.02–2.25 Å
Li ×1 at 0.4999 0.1675 0.8319; neighbours 6 O at 1.99–2.25 Å
Li ×1 at 0.4956 0.6588 0.8304; neighbours 6 O at 1.99–2.23 Å
Li ×1 at 0.0021 0.1702 0.3346; neighbours 6 O at 2.04–2.11 Å
Mn ×1 at 0.9955 0.0038 0.0035; neighbours 6 O at 1.86–1.99 Å
Mn ×1 at 0.0076 0.6667 0.3345; neighbours 6 O at 1.87–1.96 Å
Mn ×1 at 0.9997 0.4954 0.0027; neighbours 6 O at 1.91–2.17 Å
Mn ×1 at 0.9963 0.8390 0.6623; neighbours 6 O at 1.85–1.97 Å
Co ×1 at 0.9976 0.3277 0.6594; neighbours 6 O at 2.02–2.10 Å
O ×1 at 0.2187 0.1652 0.0675; neighbours 2 Mn at 1.86–1.92 Å, 4 Li at 2.01–2.33 Å
O ×1 at 0.2338 0.6908 0.0955; neighbours 3 Mn at 1.91–2.17 Å, 3 Li at 2.04–2.20 Å
O ×1 at 0.2224 0.8232 0.4292; neighbours 2 Mn at 1.87–1.93 Å, 4 Li at 2.05–2.25 Å
O ×1 at 0.2405 0.3591 0.4079; neighbours 1 Mn at 1.87 Å, 4 Li at 1.95–2.10 Å, 1 Co at 2.02 Å
O ×1 at 0.2193 0.5136 0.7578; neighbours 2 Mn at 1.93–1.97 Å, 3 Li at 2.06–2.18 Å, 1 Co at 2.10 Å
O ×1 at 0.2223 0.9773 0.7589; neighbours 2 Mn at 1.91–1.94 Å, 3 Li at 1.99–2.25 Å, 1 Co at 2.08 Å
O ×1 at 0.7850 0.5177 0.2461; neighbours 2 Mn at 1.91 Å, 4 Li at 2.04–2.23 Å
O ×1 at 0.7749 0.9851 0.2385; neighbours 2 Mn at 1.87–1.96 Å, 4 Li at 2.03–2.11 Å
O ×1 at 0.7634 0.1437 0.5913; neighbours 1 Mn at 1.85 Å, 4 Li at 1.99–2.13 Å, 1 Co at 2.02 Å
O ×1 at 0.7733 0.6861 0.5727; neighbours 2 Mn at 1.92 Å, 3 Li at 2.04–2.26 Å, 1 Co at 2.09 Å
O ×1 at 0.7830 0.8266 0.9135; neighbours 3 Mn at 1.95–1.99 Å, 3 Li at 2.12–2.23 Å
O ×1 at 0.7545 0.3072 0.9251; neighbours 2 Mn at 1.88–2.12 Å, 3 Li at 2.02–2.14 Å, 1 Co at 2.10 Å
Volume 202.9 Å³ per formula unit, formation energy -4868 kJ/mol

Li9Co5Mn2O16
Space group P2/m (No. 10), 32 atoms in the conventional cell
Cell: a = 4.856 Å, b = 5.621 Å, c = 9.471 Å, β = 100.08 °
Li ×4 at 0.2613 0.2464 0.7498; neighbours 6 O at 2.05–2.12 Å
Li ×2 at 0.2548 0.5000 0.2521; neighbours 6 O at 2.00–2.10 Å
Li ×2 at 0.7402 0.0000 0.7512; neighbours 6 O at 1.99–2.12 Å
Li ×1 at 0.5000 0.0000 0.0000; neighbours 6 O at 2.01–2.03 Å
Mn ×2 at 0.0000 0.2458 0.0000; neighbours 6 O at 1.88–1.95 Å, 1 Mn at 2.76 Å
Co ×1 at 0.0000 0.5000 0.5000; neighbours 6 O at 1.91 Å
Co ×1 at 0.0000 0.0000 0.5000; neighbours 6 O at 1.91 Å
Co ×2 at 0.5000 0.7498 0.5000; neighbours 6 O at 1.91 Å
Co ×1 at 0.5000 0.5000 0.0000; neighbours 6 O at 1.91 Å
O ×2 at 0.1057 0.0000 0.8852; neighbours 2 Mn at 1.88 Å, 4 Li at 1.99–2.11 Å
O ×4 at 0.1290 0.2500 0.3912; neighbours 3 Co at 1.91 Å, 3 Li at 2.09–2.12 Å
O ×2 at 0.1312 0.5000 0.8892; neighbours 1 Co at 1.91 Å, 2 Mn at 1.95 Å, 3 Li at 2.10 Å
O ×4 at 0.6414 0.2619 0.8866; neighbours 1 Mn at 1.88 Å, 1 Co at 1.92 Å, 4 Li at 2.00–2.06 Å
O ×2 at 0.6296 0.5000 0.3912; neighbours 3 Co at 1.91 Å, 3 Li at 2.05–2.08 Å
O ×2 at 0.6294 0.0000 0.3904; neighbours 3 Co at 1.91 Å, 3 Li at 2.04 Å
Volume 254.5 Å³ per formula unit, formation energy -5928 kJ/mol

---

Li5CoMn2O8
Space group P-1 (No. 2), 16 atoms in the conventional cell
Cell: a = 4.870 Å, b = 4.963 Å, c = 5.647 Å, α = 73.30 °, β = 89.93 °, γ = 80.11 °
Li ×1 at 0.0000 0.0000 0.5000; neighbours 6 O at 2.01–2.04 Å
Li ×2 at 0.7705 0.5056 0.6215; neighbours 6 O at 2.02–2.19 Å
Li ×2 at 0.7660 0.4956 0.1289; neighbours 6 O at 1.98–2.15 Å
Mn ×2 at 0.5004 0.0010 0.7456; neighbours 6 O at 1.88–1.95 Å, 1 Mn at 2.78 Å
Co ×1 at 0.0000 0.0000 0.0000; neighbours 6 O at 1.91 Å
O ×2 at 0.6303 0.2193 0.9456; neighbours 1 Co at 1.91 Å, 2 Mn at 1.94 Å, 3 Li at 2.13–2.16 Å
O ×2 at 0.6030 0.2280 0.4414; neighbours 2 Mn at 1.88 Å, 4 Li at 2.02–2.19 Å
O ×2 at 0.1402 0.2273 0.7053; neighbours 1 Mn at 1.89 Å, 1 Co at 1.92 Å, 4 Li at 1.98–2.04 Å
O ×2 at 0.1416 0.2239 0.1814; neighbours 1 Mn at 1.88 Å, 1 Co at 1.92 Å, 4 Li at 2.01–2.07 Å
Volume 128.6 Å³ per formula unit, formation energy -3203 kJ/mol

Li9Co5Mn2O16
Space group Cm (No. 8), 64 atoms in the conventional cell
Cell: a = 20.088 Å, b = 2.820 Å, c = 9.604 Å, β = 107.32 °
Li ×2 at 0.5608 0.0000 0.2943; neighbours 6 O at 1.88–2.26 Å
Li ×2 at 0.5552 0.5000 0.8448; neighbours 6 O at 1.86–2.36 Å
Li ×2 at 0.4437 0.5000 0.1518; neighbours 6 O at 1.90–2.38 Å
Li ×2 at 0.4406 0.0000 0.7132; neighbours 6 O at 1.84–2.33 Å
Li ×2 at 0.3123 0.0000 0.0500; neighbours 6 O at 1.91–2.20 Å
Li ×2 at 0.3146 0.5000 0.5761; neighbours 6 O at 2.00–2.19 Å
Li ×2 at 0.6880 0.0000 0.9487; neighbours 6 O at 1.92–2.19 Å
Li ×2 at 0.6873 0.5000 0.4279; neighbours 6 O at 2.02–2.16 Å
Li ×2 at 0.4982 0.0000 0.9933; neighbours 6 O at 2.00–2.10 Å
Mn ×2 at 0.6242 0.0000 0.6281; neighbours 6 O at 1.90–1.92 Å
Mn ×2 at 0.3757 0.0000 0.3716; neighbours 6 O at 1.90–1.92 Å
Co ×2 at 0.6242 0.5000 0.1266; neighbours 6 O at 1.83–1.99 Å
Co ×2 at 0.4999 0.5000 0.4999; neighbours 6 O at 1.91 Å
Co ×2 at 0.3755 0.5000 0.8741; neighbours 6 O at 1.86–2.00 Å
Co ×2 at 0.2511 0.5000 0.2502; neighbours 6 O at 1.88–1.95 Å
Co ×2 at 0.7489 0.5000 0.7499; neighbours 6 O at 1.88–1.96 Å
O ×2 at 0.5936 0.5000 0.4872; neighbours 1 Co at 1.92 Å, 2 Mn at 1.92 Å, 3 Li at 2.12–2.26 Å
O ×2 at 0.5999 0.0000 0.9888; neighbours 2 Co at 1.90 Å, 4 Li at 1.92–2.06 Å
O ×2 at 0.4685 0.0000 0.3609; neighbours 1 Mn at 1.90 Å, 2 Co at 1.91 Å, 3 Li at 2.13–2.38 Å
O ×2 at 0.4622 0.5000 0.8417; neighbours 5 Li at 1.84–2.00 Å, 1 Co at 1.86 Å
O ×2 at 0.3454 0.5000 0.2331; neighbours 2 Mn at 1.91 Å, 1 Co at 1.95 Å, 3 Li at 2.20–2.33 Å
O ×2 at 0.3392 0.0000 0.7301; neighbours 3 Co at 1.88–1.96 Å, 3 Li at 2.00–2.09 Å
O ×2 at 0.7214 0.5000 0.1135; neighbours 3 Co at 1.90–1.99 Å, 3 Li at 2.08 Å
O ×2 at 0.7154 0.0000 0.6063; neighbours 1 Mn at 1.90 Å, 2 Co at 1.95 Å, 3 Li at 2.10–2.16 Å
O ×2 at 0.5391 0.5000 0.1588; neighbours 1 Co at 1.83 Å, 5 Li at 1.88–2.10 Å
O ×2 at 0.5315 0.0000 0.6384; neighbours 1 Mn at 1.90 Å, 2 Co at 1.91 Å, 3 Li at 2.15–2.36 Å
O ×2 at 0.4005 0.0000 0.0126; neighbours 2 Co at 1.90 Å, 4 Li at 1.91–2.02 Å
O ×2 at 0.4062 0.5000 0.5116; neighbours 2 Mn at 1.92 Å, 1 Co at 1.92 Å, 3 Li at 2.11–2.33 Å
O ×2 at 0.2780 0.5000 0.8865; neighbours 3 Co at 1.90–2.00 Å, 3 Li at 2.07 Å
O ×2 at 0.2846 0.0000 0.3931; neighbours 1 Mn at 1.90 Å, 2 Co at 1.94 Å, 3 Li at 2.08–2.19 Å
O ×2 at 0.6542 0.5000 0.7666; neighbours 2 Mn at 1.91 Å, 1 Co at 1.96 Å, 3 Li at 2.19–2.32 Å
O ×2 at 0.6607 0.0000 0.2702; neighbours 3 Co at 1.88–1.96 Å, 3 Li at 2.02–2.09 Å
Volume 259.7 Å³ per formula unit, formation energy -5693 kJ/mol

Li9Co5Mn2O16
Space group P1 (No. 1), 32 atoms in the conventional cell
Cell: a = 4.856 Å, b = 6.335 Å, c = 8.475 Å, α = 97.46 °, β = 95.44 °, γ = 97.27 °
Li ×1 at 0.7489 0.5576 0.9405; neighbours 6 O at 2.01–2.11 Å
Li ×1 at 0.2503 0.9358 0.5694; neighbours 6 O at 2.05–2.14 Å
Li ×1 at 0.7374 0.3100 0.1798; neighbours 6 O at 2.03–2.17 Å
Li ×1 at 0.2582 0.4316 0.0569; neighbours 6 O at 1.98–2.17 Å
Li ×1 at 0.7430 0.8240 0.6939; neighbours 6 O at 1.96–2.17 Å
Li ×1 at 0.2478 0.1854 0.3082; neighbours 6 O at 1.95–2.11 Å
Li ×1 at 0.2627 0.6967 0.8166; neighbours 6 O at 2.01–2.18 Å
Li ×1 at 0.7472 0.0598 0.4354; neighbours 6 O at 1.99–2.11 Å
Li ×1 at 0.5003 0.1238 0.8772; neighbours 6 O at 2.00–2.04 Å
Mn ×1 at 0.0003 0.0034 0.9967; neighbours 6 O at 1.87–1.95 Å
Mn ×1 at 0.5003 0.3713 0.6288; neighbours 6 O at 1.85–1.95 Å
Co ×1 at 0.0004 0.7495 0.2498; neighbours 6 O at 1.90–1.93 Å
Co ×1 at 0.9998 0.5009 0.4995; neighbours 6 O at 1.90–1.93 Å
Co ×1 at 0.5004 0.8756 0.1244; neighbours 6 O at 1.91–1.93 Å
Co ×1 at 0.9999 0.2487 0.7508; neighbours 6 O at 1.91–1.94 Å
Co ×1 at 0.4999 0.6257 0.3744; neighbours 6 O at 1.90–1.92 Å
O ×1 at 0.1329 0.7380 0.0426; neighbours 2 Co at 1.91 Å, 1 Mn at 1.95 Å, 3 Li at 2.07–2.12 Å
O ×1 at 0.6326 0.1152 0.6550; neighbours 1 Mn at 1.85 Å, 1 Co at 1.93 Å, 4 Li at 1.99–2.06 Å
O ×1 at 0.1303 0.4903 0.2951; neighbours 3 Co at 1.90 Å, 3 Li at 2.10–2.17 Å
O ×1 at 0.6309 0.6126 0.1692; neighbours 3 Co at 1.90–1.93 Å, 3 Li at 2.06–2.09 Å
O ×1 at 0.1083 0.9796 0.7902; neighbours 1 Mn at 1.87 Å, 1 Co at 1.91 Å, 4 Li at 1.96–2.06 Å
O ×1 at 0.6305 0.3634 0.4174; neighbours 2 Co at 1.92 Å, 1 Mn at 1.95 Å, 3 Li at 2.09–2.12 Å
O ×1 at 0.6424 0.8503 0.9218; neighbours 1 Mn at 1.89 Å, 1 Co at 1.91 Å, 4 Li at 2.01–2.04 Å
O ×1 at 0.1327 0.2371 0.5416; neighbours 1 Mn at 1.91 Å, 2 Co at 1.93 Å, 3 Li at 2.10–2.11 Å
O ×1 at 0.3659 0.4010 0.8261; neighbours 1 Mn at 1.85 Å, 1 Co at 1.92 Å, 4 Li at 2.01–2.08 Å
O ×1 at 0.8701 0.7600 0.4557; neighbours 3 Co at 1.90 Å, 3 Li at 2.08–2.17 Å
O ×1 at 0.3602 0.1364 0.0926; neighbours 1 Mn at 1.90 Å, 1 Co at 1.91 Å, 4 Li at 1.95–2.05 Å
O ×1 at 0.8926 0.2679 0.9621; neighbours 1 Mn at 1.87 Å, 1 Co at 1.91 Å, 4 Li at 1.98–2.07 Å
O ×1 at 0.3702 0.6386 0.5821; neighbours 2 Co at 1.92 Å, 1 Mn at 1.95 Å, 3 Li at 2.05–2.10 Å
O ×1 at 0.8686 0.0135 0.2078; neighbours 2 Co at 1.91 Å, 1 Mn at 1.95 Å, 3 Li at 2.06–2.09 Å
O ×1 at 0.8663 0.5115 0.7066; neighbours 1 Mn at 1.90 Å, 2 Co at 1.92 Å, 3 Li at 2.11–2.18 Å
O ×1 at 0.3685 0.8850 0.3317; neighbours 3 Co at 1.90–1.92 Å, 3 Li at 2.08–2.14 Å
Volume 254.8 Å³ per formula unit, formation energy -5932 kJ/mol